# Crystal structures (calculated, machine-learned potential, ±0.7 kcal/mol per atom)

### Mn3AlSi3O12
Space group Ia-3 (No. 206), 152 atoms in the conventional cell
Cell: a = 11.424 Å
Mn ×24 at 0.0000 0.2500 0.1469; neighbours 8 O at 1.93–2.39 Å
Al ×8 at 0.5000 0.0000 0.5000; neighbours 6 O at 1.87 Å
Si ×24 at 0.0000 0.2500 0.3790; neighbours 4 O at 1.62–1.64 Å
O ×48 at 0.3474 0.0308 0.5505; neighbours 1 Si at 1.62 Å, 1 Al at 1.87 Å, 2 Mn at 2.31–2.39 Å
O ×48 at 0.3097 0.7198 0.5850; neighbours 1 Si at 1.64 Å, 2 Mn at 1.93–2.31 Å
Volume 186.4 Å³ per formula unit, formation energy -1099 kcal/mol
Same arrangement of atoms: AlFe3Si3O12, Co3AlSi3O12

### Ni2V8O15
Space group P-1 (No. 2), 50 atoms in the conventional cell
Cell: a = 4.968 Å, b = 5.410 Å, c = 20.596 Å, α = 86.19 °, β = 89.83 °, γ = 62.69 °
V ×2 at 0.0129 0.4782 0.9300; neighbours 6 O at 1.94–2.07 Å, 1 V at 2.74 Å
V ×2 at 0.2955 0.9216 0.9703; neighbours 6 O at 1.91–2.06 Å, 2 V at 2.74–2.84 Å
V ×2 at 0.6839 0.1247 0.1689; neighbours 6 O at 1.93–2.05 Å
V ×2 at 0.8062 0.8773 0.3303; neighbours 6 O at 1.93–2.07 Å
V ×2 at 0.1082 0.2787 0.2297; neighbours 6 O at 1.92–2.05 Å, 1 V at 2.75 Å
V ×2 at 0.2158 0.0791 0.5298; neighbours 6 O at 1.93–2.07 Å, 2 V at 2.74–2.85 Å
V ×2 at 0.3852 0.7218 0.2705; neighbours 6 O at 1.84–2.04 Å, 1 V at 2.75 Å
V ×2 at 0.4867 0.5234 0.5698; neighbours 6 O at 1.93–2.07 Å, 1 V at 2.74 Å
Ni ×2 at 0.4053 0.6815 0.1301; neighbours 6 O at 1.99–2.13 Å
Ni ×2 at 0.0872 0.3166 0.3701; neighbours 6 O at 1.99–2.17 Å
O ×2 at 0.0362 0.7396 0.9882; neighbours 4 V at 1.96–2.07 Å
O ×2 at 0.5453 0.7956 0.0479; neighbours 3 V at 1.91–2.04 Å, 1 Ni at 1.99 Å
O ×2 at 0.5788 0.6688 0.9119; neighbours 3 V at 1.93–2.04 Å, 1 Ni at 2.10 Å
O ×2 at 0.4372 0.9403 0.1910; neighbours 3 V at 1.94–2.04 Å, 1 Ni at 2.00 Å
O ×2 at 0.9445 0.9966 0.2493; neighbours 4 V at 1.98–2.05 Å
O ×2 at 0.9579 0.8636 0.1110; neighbours 3 V at 1.93–2.04 Å, 1 Ni at 2.00 Å
O ×2 at 0.8160 0.5466 0.2860; neighbours 3 V at 1.92–2.04 Å, 1 Ni at 2.13 Å
O ×2 at 0.8671 0.3882 0.1503; neighbours 3 V at 1.92–2.03 Å, 1 Ni at 2.13 Å
O ×2 at 0.8227 0.1353 0.3886; neighbours 3 V at 1.93–2.04 Å, 1 Ni at 1.99 Å
O ×2 at 0.3694 0.4599 0.2143; neighbours 3 V at 1.92–2.05 Å, 1 Ni at 2.10 Å
O ×2 at 0.3442 0.2046 0.4514; neighbours 3 V at 1.93–2.03 Å, 1 Ni at 1.99 Å
O ×2 at 0.3745 0.0585 0.3092; neighbours 3 V at 1.94–2.04 Å, 1 Ni at 1.99 Å
O ×2 at 0.2246 0.7385 0.4874; neighbours 4 V at 1.95–2.07 Å
O ×2 at 0.2624 0.6109 0.3467; neighbours 3 V at 1.84–2.07 Å, 1 Ni at 2.17 Å
O ×2 at 0.2440 0.3340 0.5887; neighbours 3 V at 1.93–2.04 Å, 1 Ni at 2.09 Å
Volume 245.2 Å³ per formula unit, formation energy -1346 kcal/mol

* * *

# Crystal structures (±5 kJ/mol per atom)

Ni15Al4Sb
Space group P4/mmm (No. 123), 20 atoms in the conventional cell
Cell: a = 3.589 Å, c = 17.758 Å
Al ×2 at 0.5000 0.5000 0.2066; neighbours 12 Ni at 2.49–2.54 Å
Al ×2 at 0.5000 0.5000 0.4019; neighbours 12 Ni at 2.50–2.54 Å
Ni ×1 at 0.0000 0.0000 0.0000; neighbours 4 Sb at 2.54 Å, 8 Ni at 2.61 Å
Ni ×2 at 0.0000 0.0000 0.2048; neighbours 8 Ni at 2.50 Å, 4 Al at 2.54 Å
Ni ×2 at 0.0000 0.0000 0.4019; neighbours 8 Ni at 2.50 Å, 4 Al at 2.54 Å
Ni ×4 at 0.0000 0.5000 0.1068; neighbours 8 Ni at 2.50–2.61 Å, 2 Al at 2.52 Å, 2 Sb at 2.61 Å
Ni ×4 at 0.0000 0.5000 0.3039; neighbours 4 Al at 2.49 Å, 8 Ni at 2.50–2.54 Å
Ni ×2 at 0.0000 0.5000 0.5000; neighbours 4 Al at 2.50 Å, 8 Ni at 2.50–2.54 Å
Sb ×1 at 0.5000 0.5000 0.0000; neighbours 12 Ni at 2.54–2.61 Å
Volume 228.7 Å³ per formula unit, formation energy -750 kJ/mol

---

Li5V3P8O29
Space group P1 (No. 1), 90 atoms in the conventional cell
Cell: a = 9.529 Å, b = 9.534 Å, c = 14.029 Å, α = 88.23 °, β = 88.29 °, γ = 60.32 °
Li: neighbours 3 to 4 O at 1.80–2.42 Å
V: neighbours 6 O at 1.75–2.04 Å
P: neighbours 4 O at 1.46–1.62 Å
O: neighbours 1 to 2 P at 1.46–1.62 Å, 0 to 3 Li at 1.80–2.42 Å, 0 to 1 V at 1.75–2.04 Å
Volume 553.3 Å³ per formula unit, formation energy -10758 kJ/mol